Relaxed crystal structures (computed, machine-learned potential, ±0.05 eV per atom)

Na4Sn5O12
Space group P-1 (No. 2), 42 atoms in the conventional cell
Cell: a = 5.790 Å, b = 10.058 Å, c = 10.665 Å, α = 72.72 °, β = 77.08 °, γ = 78.53 °
Na ×2 at 0.1367 0.4130 0.4013; neighbours 6 O at 2.28–2.56 Å
Na ×2 at 0.3489 0.5750 0.1106; neighbours 6 O at 2.33–2.54 Å
Na ×2 at 0.2751 0.9023 0.0252; neighbours 6 O at 2.25–2.47 Å
Na ×2 at 0.3057 0.7832 0.5506; neighbours 6 O at 2.33–2.61 Å
Sn ×2 at 0.2525 0.0982 0.2657; neighbours 4 O at 1.92–1.97 Å
Sn ×2 at 0.2001 0.1007 0.6845; neighbours 4 O at 1.92–1.98 Å
Sn ×2 at 0.1880 0.2548 0.9346; neighbours 6 O at 2.01–2.15 Å
Sn ×2 at 0.1168 0.5930 0.8516; neighbours 6 O at 2.01–2.16 Å
Sn ×2 at 0.4078 0.4211 0.6446; neighbours 6 O at 2.04–2.18 Å
O ×2 at 0.0476 0.2656 0.2966; neighbours 2 Sn at 1.93–2.06 Å, 2 Na at 2.29–2.35 Å
O ×2 at 0.2203 0.4223 0.0115; neighbours 3 Sn at 2.13–2.16 Å, 2 Na at 2.41–2.54 Å
O ×2 at 0.3396 0.1022 0.0799; neighbours 2 Sn at 1.92–2.05 Å, 2 Na at 2.26–2.37 Å
O ×2 at 0.1082 0.1012 0.8691; neighbours 2 Sn at 1.92–2.04 Å, 2 Na at 2.25–2.38 Å
O ×2 at 0.0642 0.4287 0.7799; neighbours 3 Sn at 2.11–2.18 Å, 2 Na at 2.42–2.46 Å
O ×2 at 0.0689 0.9439 0.3710; neighbours 2 Sn at 1.96–1.97 Å, 1 Na at 2.57 Å
O ×2 at 0.3182 0.2693 0.5719; neighbours 2 Sn at 1.92–2.10 Å, 2 Na at 2.28–2.33 Å
O ×2 at 0.2766 0.5680 0.4860; neighbours 2 Sn at 2.04–2.06 Å, 3 Na at 2.36–2.50 Å
O ×2 at 0.5422 0.0546 0.3434; neighbours 2 Sn at 1.95–1.98 Å, 1 Na at 2.61 Å
O ×2 at 0.1387 0.7338 0.9474; neighbours 2 Sn at 2.01 Å, 2 Na at 2.36–2.42 Å
O ×2 at 0.5646 0.4228 0.2702; neighbours 2 Sn at 2.01–2.08 Å, 3 Na at 2.33–2.56 Å
O ×2 at 0.4972 0.7309 0.1916; neighbours 2 Sn at 2.01–2.05 Å, 2 Na at 2.37–2.47 Å
Volume 286.1 Å³ per formula unit, formation energy −40.31 eV per formula unit

---

YbNd3
Space group P6_3/mmc (No. 194), 8 atoms in the conventional cell
Cell: a = 7.299 Å, c = 5.845 Å
Yb ×2 at 0.6667 0.3333 0.2500; neighbours 12 Nd at 3.61–3.65 Å
Nd ×6 at 0.3312 0.1656 0.7500; neighbours 8 Nd at 3.60–3.67 Å, 4 Yb at 3.61–3.65 Å
Volume 134.8 Å³ per formula unit, formation energy 0.18 eV per formula unit

---

YTmIr2
Space group Fm-3m (No. 225), 16 atoms in the conventional cell
Cell: a = 6.750 Å
Y ×4 at 0.0000 0.5000 0.0000; neighbours 8 Ir at 2.92 Å, 6 Tm at 3.37 Å
Tm ×4 at 0.0000 0.0000 0.0000; neighbours 8 Ir at 2.92 Å, 6 Y at 3.37 Å
Ir ×8 at 0.7500 0.7500 0.7500; neighbours 4 Y at 2.92 Å, 4 Tm at 2.92 Å, 6 Ir at 3.37 Å
Volume 76.9 Å³ per formula unit, formation energy −3.25 eV per formula unit

---

LuNiIn
Space group P-62m (No. 189), 9 atoms in the conventional cell
Cell: a = 7.330 Å, c = 3.640 Å
Lu ×3 at 0.5913 0.0000 0.0000; neighbours 5 Ni at 2.87–3.00 Å, 6 In at 3.05–3.19 Å, 6 Lu at 3.64–3.84 Å
In ×3 at 0.2580 0.0000 0.5000; neighbours 4 Ni at 2.62–2.76 Å, 6 Lu at 3.05–3.19 Å, 2 In at 3.28 Å
Ni ×2 at 0.3333 0.6667 0.5000; neighbours 3 In at 2.76 Å, 6 Lu at 2.87 Å
Ni ×1 at 0.0000 0.0000 0.0000; neighbours 6 In at 2.62 Å, 3 Lu at 3.00 Å
Volume 56.5 Å³ per formula unit, formation energy −1.74 eV per formula unit

* * *

Relaxed crystal structures (±1.2 kcal/mol per atom)

### Na2Ca4Sn4SiS11O48
Space group P1 (No. 1), 210 atoms in the conventional cell
Cell: a = 8.427 Å, b = 14.716 Å, c = 23.151 Å, α = 89.81 °, β = 89.88 °, γ = 89.50 °
Na: neighbours 5 to 6 O at 2.23–2.88 Å
Ca: neighbours 6 to 8 O at 2.16–3.13 Å
Si: neighbours 4 O at 1.56–1.69 Å
Sn: neighbours 6 O at 1.89–2.12 Å
S: neighbours 4 O at 1.43–1.55 Å
O: neighbours 0 to 1 S at 1.43–1.55 Å, 0 to 2 Ca at 2.16–3.13 Å, 0 to 1 Na at 2.23–2.88 Å, 0 to 1 Sn at 1.89–2.12 Å, 0 to 1 Si at 1.56–1.69 Å
Volume 957.0 Å³ per formula unit, formation energy -3220 kcal/mol

---

### Mn2AsP
Space group Pmc2_1 (No. 26), 8 atoms in the conventional cell
Cell: a = 3.309 Å, b = 5.947 Å, c = 5.379 Å
Mn ×2 at 0.0000 0.9463 0.4928; neighbours 2 As at 2.35–2.46 Å, 4 P at 2.39 Å, 6 Mn at 2.76–3.31 Å
Mn ×2 at 0.5000 0.5632 0.4993; neighbours 2 P at 2.27–2.56 Å, 4 As at 2.40–2.45 Å, 6 Mn at 2.79–3.31 Å
As ×2 at 0.0000 0.3253 0.3112; neighbours 6 Mn at 2.35–2.46 Å
P ×2 at 0.5000 0.1708 0.6967; neighbours 6 Mn at 2.27–2.56 Å
Volume 52.9 Å³ per formula unit, formation energy -40 kcal/mol